Crystal structures (computed, from a machine-learned potential, ±0.05 eV/atom)

KCeNb4O12
Space group Pm (No. 6), 18 atoms in the conventional cell
Cell: a = 5.586 Å, b = 7.763 Å, c = 5.633 Å, β = 90.73 °
K ×1 at 0.0032 0.5000 0.0058; neighbours 12 O at 2.64–3.09 Å
Ce ×1 at 0.4865 0.0000 0.5292; neighbours 12 O at 2.38–3.25 Å
Nb ×2 at 0.4961 0.7491 0.0269; neighbours 6 O at 1.84–2.17 Å
Nb ×2 at 0.9966 0.2526 0.5237; neighbours 6 O at 1.86–2.15 Å
O ×2 at 0.2480 0.7567 0.2389; neighbours 2 Nb at 1.84–2.15 Å, 1 K at 2.74 Å, 1 Ce at 2.82 Å
O ×2 at 0.7521 0.7689 0.7426; neighbours 2 Nb at 1.86–2.17 Å, 1 Ce at 2.61 Å, 1 K at 2.91 Å
O ×2 at 0.2654 0.7370 0.7268; neighbours 2 Nb at 1.88–2.11 Å, 1 Ce at 2.64 Å, 1 K at 2.84 Å
O ×2 at 0.7323 0.7917 0.2614; neighbours 2 Nb at 1.88–2.10 Å, 1 Ce at 2.61 Å, 1 K at 3.09 Å
O ×1 at 0.4720 0.0000 0.9517; neighbours 2 Nb at 2.00 Å, 2 Ce at 2.38–3.25 Å
O ×1 at 0.5278 0.5000 0.0065; neighbours 2 Nb at 1.95 Å, 2 K at 2.66–2.93 Å
O ×1 at 0.0494 0.0000 0.5024; neighbours 2 Nb at 1.99 Å, 2 Ce at 2.44–3.15 Å
O ×1 at 0.9721 0.5000 0.4724; neighbours 2 Nb at 1.95 Å, 2 K at 2.64–3.01 Å
Volume 244.3 Å³ per formula unit, formation energy -2.957 eV/atom

---

LaIrAs
Space group I4_1md (No. 109), 12 atoms in the conventional cell
Cell: a = 4.195 Å, c = 14.798 Å
La ×4 at 0.0000 0.5000 0.9977; neighbours 6 As at 3.19–3.27 Å, 6 Ir at 3.22 Å, 8 La at 4.19–4.25 Å
As ×4 at 0.5000 0.0000 0.0779; neighbours 3 Ir at 2.44 Å, 6 La at 3.19–3.27 Å
Ir ×4 at 0.5000 0.0000 0.9124; neighbours 3 As at 2.44 Å, 6 La at 3.22 Å
Volume 65.1 Å³ per formula unit, formation energy -1.069 eV/atom

---

Ca2SiO5
Space group P1 (No. 1), 24 atoms in the conventional cell
Cell: a = 3.585 Å, b = 8.418 Å, c = 10.946 Å, α = 81.09 °, β = 85.09 °, γ = 80.08 °
Ca ×1 at 0.9023 0.1743 0.4228; neighbours 7 O at 2.17–2.66 Å
Ca ×1 at 0.1299 0.8243 0.9615; neighbours 7 O at 2.25–2.69 Å
Ca ×1 at 0.0753 0.5345 0.6330; neighbours 8 O at 2.31–3.02 Å
Ca ×1 at 0.8056 0.4526 0.0786; neighbours 6 O at 2.17–2.55 Å
Ca ×1 at 0.5066 0.8875 0.7015; neighbours 7 O at 2.27–2.63 Å
Ca ×1 at 0.4775 0.1005 0.1786; neighbours 7 O at 2.25–3.12 Å
Si ×1 at 0.1242 0.7424 0.2315; neighbours 5 O at 1.62–1.86 Å
Si ×1 at 0.5480 0.7964 0.4156; neighbours 5 O at 1.62–1.86 Å
Si ×1 at 0.3637 0.2189 0.8737; neighbours 3 O at 1.57–1.59 Å
O ×1 at 0.5430 0.7052 0.5589; neighbours 1 Si at 1.64 Å, 3 Ca at 2.31–2.40 Å
O ×1 at 0.4176 0.2971 0.9912; neighbours 1 Si at 1.57 Å, 3 Ca at 2.41–2.55 Å
O ×1 at 0.0076 0.7135 0.7866; neighbours 1 O at 1.51 Å, 4 Ca at 2.28–2.53 Å
O ×1 at 0.9042 0.2458 0.2240; neighbours 4 Ca at 2.17–2.26 Å
O ×1 at 0.4776 0.9932 0.4001; neighbours 1 Si at 1.62 Å, 3 Ca at 2.36–2.45 Å
O ×1 at 0.5152 0.0292 0.8775; neighbours 1 Si at 1.59 Å, 3 Ca at 2.42–2.69 Å
O ×1 at 0.3495 0.3728 0.4762; neighbours 1 O at 1.34 Å, 3 Ca at 2.40–2.66 Å
O ×1 at 0.7319 0.6798 0.8963; neighbours 1 O at 1.51 Å, 4 Ca at 2.25–2.63 Å
O ×1 at 0.6066 0.3572 0.5609; neighbours 1 O at 1.34 Å, 3 Ca at 2.37–2.67 Å
O ×1 at 0.2132 0.6103 0.1350; neighbours 1 Si at 1.62 Å, 3 Ca at 2.31–2.41 Å
O ×1 at 0.9707 0.0330 0.6198; neighbours 3 Ca at 2.27–2.31 Å
O ×1 at 0.0649 0.9196 0.1458; neighbours 1 Si at 1.63 Å, 3 Ca at 2.26–2.41 Å
O ×1 at 0.0730 0.7580 0.3887; neighbours 3 Si at 1.74–1.86 Å, 1 Ca at 3.02 Å
O ×1 at 0.0592 0.3066 0.7806; neighbours 1 Si at 1.57 Å, 1 Ca at 2.31 Å
O ×1 at 0.6168 0.7269 0.2732; neighbours 3 Si at 1.73–1.86 Å, 1 Ca at 3.12 Å
Volume 106.9 Å³ per formula unit, formation energy -2.710 eV/atom

---

SrAl2Si2O10
Space group P2_1/m (No. 11), 30 atoms in the conventional cell
Cell: a = 5.319 Å, b = 13.024 Å, c = 5.363 Å, β = 113.35 °
Sr ×2 at 0.3174 0.7500 0.6681; neighbours 10 O at 2.49–3.38 Å
Al ×2 at 0.0000 0.0000 0.5000; neighbours 6 O at 1.83–1.99 Å
Al ×2 at 0.5000 0.0000 0.0000; neighbours 6 O at 1.85–1.98 Å
Si ×4 at 0.0152 0.1284 0.9740; neighbours 4 O at 1.61–1.65 Å
O ×2 at 0.0441 0.7500 0.9816; neighbours 2 Si at 1.65 Å, 2 Sr at 2.62–3.38 Å
O ×4 at 0.3413 0.1099 0.1002; neighbours 1 Si at 1.61 Å, 1 Al at 1.85 Å, 1 Sr at 2.53 Å
O ×4 at 0.8838 0.3946 0.6537; neighbours 1 Si at 1.61 Å, 1 Al at 1.83 Å, 1 Sr at 2.49 Å
O ×4 at 0.8572 0.0713 0.1428; neighbours 1 Si at 1.64 Å, 2 Al at 1.98 Å, 1 Sr at 2.84 Å
O ×4 at 0.3515 0.0612 0.6514; neighbours 2 Al at 1.89 Å
O ×2 at 0.7184 0.7500 0.4734; neighbours 2 Sr at 2.72–2.93 Å
Volume 170.6 Å³ per formula unit, formation energy -2.608 eV/atom

---

Nd2Co17
Space group R-3m (No. 166), 57 atoms in the conventional cell
Cell: a = 8.350 Å, c = 12.168 Å
Nd ×6 at 0.3333 0.6667 0.0109; neighbours 19 Co at 3.00–3.24 Å, 4 Nd at 3.79–4.83 Å
Co ×6 at 0.3333 0.6667 0.7624; neighbours 13 Co at 2.33–2.66 Å, 1 Nd at 3.02 Å
Co ×9 at 0.8333 0.6667 0.1667; neighbours 10 Co at 2.38–2.56 Å, 2 Nd at 3.24 Å
Co ×18 at 0.9529 0.3333 0.3333; neighbours 10 Co at 2.38–2.66 Å, 2 Nd at 3.00 Å
Co ×18 at 0.5025 0.4975 0.1543; neighbours 9 Co at 2.40–2.59 Å, 3 Nd at 3.00–3.19 Å
Volume 244.9 Å³ per formula unit, formation energy -0.061 eV/atom

---

Sm3Ga2
Space group I4/mcm (No. 140), 80 atoms in the conventional cell
Cell: a = 11.661 Å, c = 15.161 Å
Sm ×8 at 0.0000 0.5000 0.1517; neighbours 6 Ga at 2.98–3.68 Å, 12 Sm at 2.98–4.82 Å
Sm ×8 at 0.6681 0.1681 0.0000; neighbours 5 Ga at 3.08–3.58 Å, 10 Sm at 3.60–3.74 Å
Sm ×32 at 0.0661 0.2012 0.3650; neighbours 6 Ga at 3.02–3.34 Å, 11 Sm at 3.49–4.94 Å
Ga ×4 at 0.5000 0.5000 0.7500; neighbours 8 Sm at 3.02 Å
Ga ×4 at 0.0000 0.0000 0.5000; neighbours 8 Sm at 3.21 Å
Ga ×8 at 0.6149 0.1149 0.5000; neighbours 9 Sm at 2.98–3.58 Å
Ga ×16 at 0.6783 0.1783 0.2028; neighbours 1 Ga at 2.76 Å, 9 Sm at 3.04–3.68 Å
Volume 128.9 Å³ per formula unit, formation energy -0.585 eV/atom